Relaxed crystal structures (computed, ±0.05 eV/atom)

LuZn
Space group Pm-3m (No. 221), 2 atoms in the conventional cell
Cell: a = 3.475 Å
Lu ×1 at 0.0000 0.0000 0.0000; neighbours 8 Zn at 3.01 Å, 6 Lu at 3.48 Å
Zn ×1 at 0.5000 0.5000 0.5000; neighbours 8 Lu at 3.01 Å
Volume 42.0 Å³ per formula unit, formation energy -0.346 eV/atom
Same arrangement of atoms: LiBe, PrIn, HfZn, NbN

---

Lu2Zn17
Space group P6_3/mmc (No. 194), 38 atoms in the conventional cell
Cell: a = 8.873 Å, c = 8.679 Å
Lu ×2 at 0.0000 0.0000 0.2500; neighbours 18 Zn at 3.08–3.42 Å, 2 Lu at 4.34 Å
Lu ×2 at 0.3333 0.6667 0.7500; neighbours 20 Zn at 3.04–3.36 Å
Zn ×4 at 0.3333 0.6667 0.4002; neighbours 13 Zn at 2.61–2.97 Å, 1 Lu at 3.04 Å
Zn ×6 at 0.5000 0.5000 0.5000; neighbours 10 Zn at 2.58–2.70 Å, 2 Lu at 3.36 Å
Zn ×12 at 0.3285 0.3640 0.2500; neighbours 10 Zn at 2.58–2.97 Å, 2 Lu at 3.08–3.15 Å
Zn ×12 at 0.1619 0.8381 0.5211; neighbours 9 Zn at 2.51–2.84 Å, 3 Lu at 3.18–3.42 Å
Volume 295.9 Å³ per formula unit, formation energy -0.205 eV/atom
Same arrangement of atoms: Pu2Co17, Mg17La2, Tb2Zn17, Er2Zn17

---

LuZn3
Space group Pnma (No. 62), 16 atoms in the conventional cell
Cell: a = 6.602 Å, b = 4.284 Å, c = 9.924 Å
Lu ×4 at 0.2787 0.2500 0.6659; neighbours 14 Zn at 2.93–3.37 Å, 4 Lu at 3.70–4.28 Å
Zn ×4 at 0.5379 0.2500 0.1013; neighbours 7 Zn at 2.57–2.98 Å, 5 Lu at 3.06–3.37 Å
Zn ×4 at 0.9206 0.2500 0.1490; neighbours 5 Zn at 2.55–2.71 Å, 5 Lu at 2.93–3.26 Å
Zn ×4 at 0.2143 0.2500 0.9583; neighbours 6 Zn at 2.55–2.76 Å, 4 Lu at 2.93–3.13 Å
Volume 70.2 Å³ per formula unit, formation energy -0.324 eV/atom

---

Lu6Zn23
Space group Fm-3m (No. 225), 116 atoms in the conventional cell
Cell: a = 12.479 Å
Lu ×24 at 0.5000 0.5000 0.2018; neighbours 13 Zn at 3.03–3.72 Å, 4 Lu at 3.56 Å
Zn ×4 at 0.0000 0.5000 0.0000; neighbours 8 Zn at 2.63 Å, 6 Lu at 3.72 Å
Zn ×24 at 0.7500 0.2500 0.0000; neighbours 8 Zn at 2.55–2.73 Å, 4 Lu at 3.18 Å
Zn ×32 at 0.6218 0.1218 0.8782; neighbours 10 Zn at 2.63–3.04 Å, 3 Lu at 3.08 Å
Zn ×32 at 0.8298 0.3298 0.6702; neighbours 9 Zn at 2.55–2.82 Å, 3 Lu at 3.03 Å
Volume 485.8 Å³ per formula unit, formation energy -0.288 eV/atom
Same arrangement of atoms: Lu6Fe23, Sm6Fe23, Sm6Mn23, Ho6Mn23